## Relaxed crystal structures (computed, ±0.03 eV/atom)

GaO
Space group Cm (No. 8), 8 atoms in the conventional cell
Cell: a = 5.362 Å, b = 3.098 Å, c = 7.162 Å, β = 90.81 °
Ga ×2 at 0.6704 0.0000 0.4625; neighbours 4 O at 1.80–1.88 Å
Ga ×2 at 0.3300 0.0000 0.0344; neighbours 3 O at 2.19 Å
O ×2 at 0.6661 0.0000 0.2106; neighbours 4 Ga at 1.80–2.19 Å
O ×2 at 0.3386 0.0000 0.5425; neighbours 3 Ga at 1.88 Å
Volume 29.7 Å³ per formula unit, formation energy -1.557 eV/atom

GaO5
Space group P1 (No. 1), 48 atoms in the conventional cell
Cell: a = 4.554 Å, b = 4.558 Å, c = 28.640 Å, α = 91.58 °, β = 92.94 °, γ = 114.30 °
Ga ×1 at 0.8421 0.6552 0.6515; neighbours 5 O at 1.84–2.02 Å
Ga ×1 at 0.6351 0.6430 0.1480; neighbours 5 O at 1.83–2.00 Å
Ga ×1 at 0.0213 0.2588 0.7352; neighbours 4 O at 1.82–1.95 Å
Ga ×1 at 0.1424 0.6890 0.2387; neighbours 4 O at 1.81–1.87 Å
Ga ×1 at 0.0963 0.4185 0.8682; neighbours 5 O at 1.92–2.07 Å
Ga ×1 at 0.7961 0.9556 0.3711; neighbours 5 O at 1.91–2.08 Å
Ga ×1 at 0.2138 0.3101 0.0288; neighbours 5 O at 1.90–2.20 Å
Ga ×1 at 0.0626 0.9773 0.5314; neighbours 5 O at 1.90–2.19 Å
O ×1 at 0.1639 0.2784 0.6314; neighbours 3 O at 1.40–1.48 Å
O ×1 at 0.9911 0.3004 0.1285; neighbours 3 O at 1.40–1.49 Å
O ×1 at 0.4614 0.0709 0.8911; neighbours 3 O at 1.44 Å
O ×1 at 0.1555 0.6068 0.3937; neighbours 3 O at 1.44 Å
O ×1 at 0.1215 0.5400 0.9388; neighbours 1 O at 1.32 Å, 1 Ga at 2.07 Å
O ×1 at 0.7504 0.9930 0.4425; neighbours 1 O at 1.32 Å, 1 Ga at 2.08 Å
O ×1 at 0.4307 0.2648 0.7461; neighbours 1 O at 1.47 Å, 1 Ga at 1.86 Å
O ×1 at 0.9612 0.3463 0.8002; neighbours 1 O at 1.51 Å, 2 Ga at 1.95–1.99 Å
O ×1 at 0.2390 0.0829 0.2708; neighbours 1 O at 1.46 Å, 1 Ga at 1.86 Å
O ×1 at 0.8674 0.6195 0.7885; neighbours 2 O at 1.33–1.51 Å
O ×1 at 0.0289 0.4343 0.2904; neighbours 1 O at 1.42 Å, 1 Ga at 1.87 Å
O ×1 at 0.7249 0.8996 0.3022; neighbours 1 O at 1.41 Å, 1 Ga at 1.98 Å
O ×1 at 0.7707 0.8932 0.7002; neighbours 2 Ga at 1.82–1.87 Å
O ×1 at 0.4428 0.7618 0.1961; neighbours 2 Ga at 1.81–1.85 Å
O ×1 at 0.5605 0.9446 0.0096; neighbours 3 O at 1.43–1.45 Å
O ×1 at 0.4117 0.6144 0.5127; neighbours 3 O at 1.43 Å
O ×1 at 0.5138 0.3922 0.8789; neighbours 1 O at 1.44 Å, 1 Ga at 1.96 Å
O ×1 at 0.7425 0.0208 0.8802; neighbours 1 O at 1.44 Å, 1 Ga at 1.92 Å
O ×1 at 0.8238 0.5434 0.3810; neighbours 1 O at 1.44 Å, 1 Ga at 1.96 Å
O ×1 at 0.2048 0.8666 0.8580; neighbours 1 O at 1.44 Å, 1 Ga at 1.93 Å
O ×1 at 0.2000 0.3211 0.3801; neighbours 1 O at 1.44 Å, 1 Ga at 1.91 Å
O ×1 at 0.3409 0.8549 0.3638; neighbours 1 O at 1.44 Å, 1 Ga at 1.93 Å
O ×1 at 0.1280 0.9713 0.6078; neighbours 1 O at 1.48 Å, 2 Ga at 2.02–2.19 Å
O ×1 at 0.8797 0.3127 0.6137; neighbours 1 O at 1.44 Å, 1 Ga at 1.95 Å
O ×1 at 0.2824 0.3147 0.1056; neighbours 1 O at 1.49 Å, 2 Ga at 2.00–2.20 Å
O ×1 at 0.4304 0.5336 0.6156; neighbours 1 O at 1.40 Å, 1 Ga at 1.95 Å
O ×1 at 0.9422 0.5659 0.1099; neighbours 1 O at 1.43 Å, 1 Ga at 1.95 Å
O ×1 at 0.7253 0.0210 0.1118; neighbours 1 O at 1.40 Å, 1 Ga at 1.94 Å
O ×1 at 0.1743 0.3092 0.9595; neighbours 1 O at 1.32 Å, 1 Ga at 1.99 Å
O ×1 at 0.0040 0.9623 0.4623; neighbours 1 O at 1.32 Å, 1 Ga at 1.98 Å
O ×1 at 0.5462 0.4973 0.7866; neighbours 2 O at 1.33–1.47 Å
O ×1 at 0.9335 0.1146 0.2720; neighbours 3 O at 1.41–1.46 Å
O ×1 at 0.6278 0.8848 0.5431; neighbours 1 O at 1.45 Å, 1 Ga at 1.90 Å
O ×1 at 0.4637 0.3366 0.5268; neighbours 1 O at 1.44 Å, 1 Ga at 1.90 Å
O ×1 at 0.3156 0.7544 0.0401; neighbours 1 O at 1.45 Å, 1 Ga at 1.90 Å
O ×1 at 0.0948 0.5647 0.5254; neighbours 1 O at 1.43 Å, 1 Ga at 1.95 Å
O ×1 at 0.8510 0.9049 0.0237; neighbours 1 O at 1.45 Å, 1 Ga at 1.90 Å
O ×1 at 0.6208 0.2718 0.0223; neighbours 1 O at 1.43 Å, 1 Ga at 1.95 Å
O ×1 at 0.0874 0.6191 0.7022; neighbours 2 Ga at 1.84 Å
O ×1 at 0.7633 0.5037 0.2015; neighbours 2 Ga at 1.83 Å
Volume 67.5 Å³ per formula unit, formation energy -0.222 eV/atom

Ga2O3
Space group P1 (No. 1), 80 atoms in the conventional cell
Cell: a = 9.358 Å, b = 10.096 Å, c = 10.403 Å, α = 91.14 °, β = 91.92 °, γ = 90.12 °
Ga: neighbours 4 to 5 O at 1.76–2.29 Å
O: neighbours 2 to 4 Ga at 1.76–2.29 Å
Volume 61.4 Å³ per formula unit, formation energy -2.083 eV/atom

Sr2GaOsO6
Space group Fm-3m (No. 225), 40 atoms in the conventional cell
Cell: a = 7.794 Å
Sr ×8 at 0.2500 0.2500 0.7500; neighbours 12 O at 2.76 Å
Ga ×4 at 0.0000 0.0000 0.0000; neighbours 6 O at 1.95 Å
Os ×4 at 0.0000 0.0000 0.5000; neighbours 6 O at 1.95 Å
O ×24 at 0.7496 0.5000 0.5000; neighbours 1 Os at 1.95 Å, 1 Ga at 1.95 Å, 4 Sr at 2.76 Å
Volume 118.4 Å³ per formula unit, formation energy -2.332 eV/atom